## Na2MgSm2Ti2O8 polymorphs (calculated, ±10 kJ/mol)

1) I4/mmm, 202.2 Å³ per formula unit, energy above the lowest 0.0 kJ/mol; a = 3.666 Å, c = 30.083 Å
   Na: 9 O at 2.29–3.05 Å
   Sm: 8 O at 2.43–2.64 Å
   Mg: 2 O at 1.96 Å
   Ti: 6 O at 1.75–2.58 Å
   O: 0 to 1 Mg at 1.96 Å, 1 to 2 Ti at 1.75–2.58 Å, 0 to 4 Sm at 2.43–2.64 Å, 0 to 5 Na at 2.29–3.05 Å

2) P4mm, 213.2 Å³ per formula unit, energy above the lowest 44.4 kJ/mol; a = 3.630 Å, c = 16.186 Å
   Na: 5 O at 2.26–2.58 Å
   Sm: 5 to 9 O at 2.22–2.61 Å
   Mg: 4 O at 2.09 Å
   Ti: 5 to 6 O at 1.76–2.66 Å
   O: 0 to 5 Sm at 2.22–2.61 Å, 0 to 2 Ti at 1.76–2.66 Å, 0 to 5 Na at 2.26–2.58 Å, 0 to 2 Mg at 2.09 Å

3) I4mm, 208.8 Å³ per formula unit, energy above the lowest 38.3 kJ/mol; a = 3.625 Å, c = 31.788 Å
   Na: 5 O at 2.26–2.58 Å
   Sm: 5 to 9 O at 2.23–2.61 Å
   Mg: 4 O at 2.11 Å
   Ti: 5 to 6 O at 1.76–2.68 Å
   O: 0 to 5 Sm at 2.23–2.61 Å, 0 to 2 Ti at 1.76–2.68 Å, 0 to 5 Na at 2.26–2.58 Å, 0 to 2 Mg at 2.11 Å

4) C2, 179.8 Å³ per formula unit, energy above the lowest 80.3 kJ/mol; a = 5.571 Å, b = 5.516 Å, c = 11.715 Å, β = 92.6 °
   Na: 6 O at 2.19–2.62 Å
   Sm: 9 O at 2.24–2.92 Å
   Mg: 4 O at 1.99–2.22 Å
   Ti: 6 O at 1.96–2.13 Å
   O: 1 to 2 Ti at 1.96–2.13 Å, 0 to 5 Sm at 2.24–2.92 Å, 0 to 2 Mg at 1.99–2.22 Å, 0 to 3 Na at 2.19–2.62 Å